Crystal structures (calculated, ±0.05 eV/atom)

Nb5Ga4
Space group P6_3/mcm (No. 193), 18 atoms in the conventional cell
Cell: a = 7.939 Å, c = 5.432 Å
Nb ×4 at 0.3333 0.6667 0.0000; neighbours 8 Nb at 2.72–3.19 Å, 6 Ga at 2.82 Å
Nb ×6 at 0.2797 0.0000 0.2500; neighbours 7 Ga at 2.60–2.84 Å, 10 Nb at 3.19–3.85 Å
Ga ×2 at 0.0000 0.0000 0.0000; neighbours 6 Nb at 2.60 Å, 2 Ga at 2.72 Å
Ga ×6 at 0.6158 0.0000 0.2500; neighbours 9 Nb at 2.67–2.84 Å
Volume 148.2 Å³ per formula unit, formation energy -0.431 eV/atom
Same arrangement of atoms: U5Sn4, Zr5Sb4, Ti5Ga4, Th5Sn4

Ti4NS8
Space group P1 (No. 1), 13 atoms in the conventional cell
Cell: a = 3.381 Å, b = 5.882 Å, c = 13.907 Å, α = 98.30 °, β = 90.03 °, γ = 90.00 °
Ti ×1 at 0.0179 0.4318 0.2930; neighbours 6 S at 2.36–2.47 Å
Ti ×1 at 0.4810 0.9317 0.2930; neighbours 6 S at 2.36–2.47 Å
Ti ×1 at 0.9824 0.5692 0.7079; neighbours 6 S at 2.36–2.47 Å
Ti ×1 at 0.5180 0.0683 0.7066; neighbours 6 S at 2.36–2.47 Å
S ×1 at 0.5047 0.7005 0.6043; neighbours 3 Ti at 2.37–2.47 Å
S ×1 at 0.9958 0.2016 0.6040; neighbours 3 Ti at 2.36–2.47 Å
S ×1 at 0.4949 0.2994 0.3961; neighbours 3 Ti at 2.36–2.47 Å
S ×1 at 0.0040 0.7992 0.3961; neighbours 3 Ti at 2.36–2.47 Å
S ×1 at 0.4943 0.5636 0.1896; neighbours 3 Ti at 2.36–2.47 Å
S ×1 at 0.0037 0.0639 0.1899; neighbours 3 Ti at 2.36–2.47 Å
S ×1 at 0.5053 0.4360 0.8108; neighbours 3 Ti at 2.36–2.47 Å
S ×1 at 0.9960 0.9374 0.8102; neighbours 3 Ti at 2.37–2.47 Å
N ×1 at 0.5018 0.8306 0.9985
Volume 273.6 Å³ per formula unit, formation energy -0.907 eV/atom

Li3V3P8O29
Space group P1 (No. 1), 86 atoms in the conventional cell
Cell: a = 9.478 Å, b = 9.480 Å, c = 14.217 Å, α = 87.46 °, β = 87.15 °, γ = 60.72 °
Li: neighbours 3 to 4 O at 1.82–2.16 Å
V: neighbours 6 O at 1.78–1.99 Å
P: neighbours 4 O at 1.46–1.61 Å
O: neighbours 1 to 2 P at 1.46–1.61 Å, 0 to 2 Li at 1.82–2.16 Å, 0 to 1 V at 1.78–1.99 Å
Volume 556.3 Å³ per formula unit, formation energy -2.357 eV/atom

Crystal structures (±0.03 eV per atom)

CsNb2S4
Space group P-3m1 (No. 164), 7 atoms in the conventional cell
Cell: a = 3.425 Å, c = 14.113 Å
Cs ×1 at 0.0000 0.0000 0.0000; neighbours 6 S at 3.31 Å
Nb ×2 at 0.0000 0.0000 0.7020; neighbours 6 S at 2.47–2.51 Å
S ×2 at 0.6667 0.3333 0.8120; neighbours 3 Nb at 2.51 Å, 3 Cs at 3.31 Å
S ×2 at 0.3333 0.6667 0.4034; neighbours 3 Nb at 2.47 Å
Volume 143.4 Å³ per formula unit, formation energy -8.58 eV per formula unit

Ag2Pr4Se7
Space group Pc (No. 7), 26 atoms in the conventional cell
Cell: a = 7.377 Å, b = 12.405 Å, c = 7.772 Å, β = 109.00 °
Pr ×2 at 0.1811 0.7085 0.7850; neighbours 8 Se at 2.92–3.62 Å
Pr ×2 at 0.5473 0.4408 0.9424; neighbours 8 Se at 2.89–3.68 Å
Pr ×2 at 0.9826 0.3586 0.7332; neighbours 8 Se at 2.97–3.33 Å
Pr ×2 at 0.4772 0.8698 0.2353; neighbours 6 Se at 2.84–3.08 Å
Ag ×2 at 0.7006 0.1889 0.2608; neighbours 5 Se at 2.69–3.08 Å
Ag ×2 at 0.0849 0.9601 0.6044; neighbours 3 Se at 2.58–2.68 Å
Se ×2 at 0.2308 0.5088 0.6078; neighbours 6 Pr at 2.92–3.62 Å
Se ×2 at 0.5600 0.6666 0.0873; neighbours 5 Pr at 2.92–3.09 Å
Se ×2 at 0.8223 0.4277 0.3120; neighbours 5 Pr at 2.93–3.21 Å, 1 Ag at 3.08 Å
Se ×2 at 0.8551 0.2026 0.9835; neighbours 2 Ag at 2.61–2.75 Å, 4 Pr at 2.97–3.68 Å
Se ×2 at 0.0460 0.1643 0.5372; neighbours 2 Ag at 2.58–2.76 Å, 3 Pr at 2.93–3.08 Å
Se ×2 at 0.4270 0.9179 0.8519; neighbours 2 Ag at 2.68 Å, 3 Pr at 2.85–3.11 Å
Se ×2 at 0.3350 0.7492 0.4752; neighbours 4 Pr at 2.84–3.02 Å, 1 Ag at 2.98 Å
Volume 336.2 Å³ per formula unit, formation energy -21.61 eV per formula unit

CaMgAsO4F
Space group C2/c (No. 15), 32 atoms in the conventional cell
Cell: a = 6.672 Å, b = 8.922 Å, c = 7.024 Å, β = 113.35 °
Ca ×4 at 0.0000 0.6681 0.7500; neighbours 1 F at 2.24 Å, 8 O at 2.41–3.12 Å
Mg ×4 at 0.5000 0.5000 0.0000; neighbours 2 F at 1.90 Å, 4 O at 2.07–2.11 Å
As ×4 at 0.0000 0.3210 0.7500; neighbours 4 O at 1.68 Å
O ×8 at 0.1788 0.4371 0.9234; neighbours 1 As at 1.68 Å, 1 Mg at 2.07 Å, 2 Ca at 2.45–3.12 Å
O ×8 at 0.1133 0.7848 0.1203; neighbours 1 As at 1.69 Å, 1 Mg at 2.11 Å, 2 Ca at 2.41–2.62 Å
F ×4 at 0.0000 0.9187 0.7500; neighbours 2 Mg at 1.90 Å, 1 Ca at 2.24 Å
Volume 96.0 Å³ per formula unit, formation energy -22.85 eV per formula unit

Mn3Cr2SnP6O24
Space group P1 (No. 1), 36 atoms in the conventional cell
Cell: a = 8.186 Å, b = 8.317 Å, c = 8.406 Å, α = 61.44 °, β = 62.63 °, γ = 62.38 °
Mn ×1 at 0.1576 0.1460 0.1472; neighbours 6 O at 1.99–2.25 Å
Mn ×1 at 0.3553 0.3544 0.3548; neighbours 6 O at 1.88–2.21 Å
Mn ×1 at 0.6441 0.6461 0.6445; neighbours 6 O at 1.86–2.17 Å
Cr ×1 at 0.0025 0.0046 0.0059; neighbours 6 O at 1.96–2.13 Å
Cr ×1 at 0.5008 0.5008 0.5007; neighbours 6 O at 2.00–2.10 Å
Sn ×1 at 0.8518 0.8567 0.8567; neighbours 6 O at 1.95–2.10 Å
P ×1 at 0.9497 0.5466 0.2499; neighbours 4 O at 1.48–1.59 Å
P ×1 at 0.2513 0.9475 0.5521; neighbours 4 O at 1.48–1.58 Å
P ×1 at 0.5536 0.2530 0.9401; neighbours 4 O at 1.48–1.59 Å
P ×1 at 0.4455 0.7424 0.0561; neighbours 4 O at 1.48–1.57 Å
P ×1 at 0.7443 0.0508 0.4486; neighbours 4 O at 1.50–1.57 Å
P ×1 at 0.0495 0.4534 0.7474; neighbours 4 O at 1.51–1.54 Å
O ×1 at 0.5056 0.3153 0.0995; neighbours 1 P at 1.49 Å, 1 Mn at 2.02 Å
O ×1 at 0.1080 0.5005 0.3252; neighbours 1 P at 1.51 Å, 1 Mn at 1.88 Å
O ×1 at 0.2459 0.8977 0.0647; neighbours 1 P at 1.54 Å, 1 Cr at 1.96 Å, 1 Mn at 2.19 Å
O ×1 at 0.3185 0.1112 0.5019; neighbours 1 P at 1.51 Å, 1 Mn at 1.88 Å
O ×1 at 0.6017 0.8132 0.0299; neighbours 1 P at 1.53 Å, 1 Sn at 1.97 Å
O ×1 at 0.4278 0.5882 0.2617; neighbours 1 P at 1.57 Å, 1 Mn at 1.98 Å, 1 Cr at 2.06 Å
O ×1 at 0.8938 0.0586 0.2519; neighbours 1 P at 1.53 Å, 1 Cr at 2.02 Å, 1 Mn at 2.25 Å
O ×1 at 0.5883 0.2553 0.4324; neighbours 1 P at 1.57 Å, 1 Mn at 1.98 Å, 1 Cr at 2.10 Å
O ×1 at 0.9864 0.4047 0.1692; neighbours 1 P at 1.48 Å, 1 Mn at 1.99 Å
O ×1 at 0.2554 0.4382 0.6054; neighbours 1 P at 1.54 Å, 1 Cr at 2.00 Å, 1 Mn at 2.21 Å
O ×1 at 0.9401 0.7565 0.0954; neighbours 1 P at 1.59 Å, 1 Cr at 2.06 Å, 1 Sn at 2.10 Å
O ×1 at 0.1730 0.9702 0.4123; neighbours 1 P at 1.48 Å, 1 Mn at 2.02 Å
O ×1 at 0.8149 0.0210 0.6034; neighbours 1 P at 1.53 Å, 1 Sn at 1.98 Å
O ×1 at 0.0504 0.2535 0.8997; neighbours 1 P at 1.54 Å, 1 Cr at 1.97 Å, 1 Mn at 2.25 Å
O ×1 at 0.7437 0.5694 0.3947; neighbours 1 P at 1.55 Å, 1 Cr at 2.00 Å, 1 Mn at 2.17 Å
O ×1 at 0.0092 0.6064 0.8234; neighbours 1 P at 1.53 Å, 1 Sn at 1.95 Å
O ×1 at 0.4106 0.7436 0.5741; neighbours 1 P at 1.58 Å, 1 Mn at 1.95 Å, 1 Cr at 2.10 Å
O ×1 at 0.1006 0.9330 0.7579; neighbours 1 P at 1.58 Å, 1 Sn at 2.09 Å, 1 Cr at 2.13 Å
O ×1 at 0.5816 0.4106 0.7355; neighbours 1 P at 1.58 Å, 1 Mn at 1.95 Å, 1 Cr at 2.05 Å
O ×1 at 0.4148 0.1757 0.9538; neighbours 1 P at 1.48 Å, 1 Mn at 2.02 Å
O ×1 at 0.6627 0.8941 0.5119; neighbours 1 P at 1.50 Å, 1 Mn at 1.86 Å
O ×1 at 0.7631 0.0970 0.9288; neighbours 1 P at 1.59 Å, 1 Cr at 2.04 Å, 1 Sn at 2.07 Å
O ×1 at 0.8962 0.5170 0.6592; neighbours 1 P at 1.51 Å, 1 Mn at 1.87 Å
O ×1 at 0.5018 0.6667 0.9044; neighbours 1 P at 1.48 Å, 1 Mn at 2.00 Å
Volume 423.9 Å³ per formula unit, formation energy -83.40 eV per formula unit

FeSnF6
Space group R-3 (No. 148), 24 atoms in the conventional cell
Cell: a = 5.162 Å, c = 14.117 Å
Fe ×3 at 0.6667 0.3333 0.8333; neighbours 6 F at 2.06 Å
Sn ×3 at 0.3333 0.6667 0.6667; neighbours 6 F at 1.96 Å
F ×18 at 0.0077 0.3782 0.7469; neighbours 1 Sn at 1.96 Å, 1 Fe at 2.06 Å
Volume 108.6 Å³ per formula unit, formation energy -20.99 eV per formula unit

Ca2TaWO6
Space group R-3 (No. 148), 30 atoms in the conventional cell
Cell: a = 5.620 Å, c = 13.390 Å
Ca ×6 at 0.3333 0.6667 0.4206; neighbours 9 O at 2.33–2.89 Å
Ta ×3 at 0.3333 0.6667 0.6667; neighbours 6 O at 1.98 Å
W ×3 at 0.3333 0.6667 0.1667; neighbours 6 O at 2.08 Å
O ×18 at 0.2596 0.3466 0.5828; neighbours 1 Ta at 1.98 Å, 1 W at 2.08 Å, 3 Ca at 2.33–2.89 Å
Volume 122.1 Å³ per formula unit, formation energy -28.28 eV per formula unit